## Crystal structures (calculated, machine-learned potential, ±0.05 eV/atom)

HoMnCu4P3
Space group Pnma (No. 62), 36 atoms in the conventional cell
Cell: a = 12.624 Å, b = 3.757 Å, c = 10.858 Å
Ho ×4 at 0.7913 0.7500 0.5809
Mn ×4 at 0.5193 0.7500 0.7102
Cu ×4 at 0.5038 0.7500 0.0878
Cu ×4 at 0.5646 0.7500 0.4602
Cu ×4 at 0.8063 0.7500 0.8722
Cu ×4 at 0.8199 0.7500 0.2859
P ×4 at 0.6180 0.7500 0.9091
P ×4 at 0.6285 0.7500 0.2538
P ×4 at 0.8772 0.7500 0.0805
Volume 128.7 Å³ per formula unit, formation energy -0.602 eV/atom

---

Sr4MgMn2Cl2O6
Space group P-4m2 (No. 115), 15 atoms in the conventional cell
Cell: a = 3.815 Å, c = 19.061 Å
Sr ×2 at 0.5000 0.0000 0.5702
Sr ×2 at 0.5000 0.0000 0.7636
Mg ×1 at 0.0000 0.0000 0.0000
Mn ×2 at 0.0000 0.5000 0.6629
Cl ×2 at 0.0000 0.5000 0.8352
O ×2 at 0.0000 0.0000 0.6800
O ×2 at 0.5000 0.5000 0.6799
O ×2 at 0.0000 0.5000 0.5576
Volume 277.4 Å³ per formula unit, formation energy -2.517 eV/atom

---

Ta2Mo2O5
Space group Pm (No. 6), 9 atoms in the conventional cell
Cell: a = 4.104 Å, b = 3.016 Å, c = 8.330 Å, β = 96.19 °
Ta ×1 at 0.0541 0.5000 0.0033
Ta ×1 at 0.1852 0.5000 0.4449
Mo ×1 at 0.5158 0.0000 0.8328
Mo ×1 at 0.5837 0.0000 0.1560
O ×1 at 0.4550 0.5000 0.6468
O ×1 at 0.6034 0.5000 0.3393
O ×1 at 0.9858 0.0000 0.5228
O ×1 at 0.0146 0.0000 0.8257
O ×1 at 0.1024 0.0000 0.2285
Volume 102.5 Å³ per formula unit, formation energy -1.846 eV/atom